# Crystal structures (calculated, from a machine-learned potential, ±0.05 eV/atom)

### SrMgNi4O8
Space group C2/m (No. 12), 28 atoms in the conventional cell
Cell: a = 10.032 Å, b = 5.954 Å, c = 6.209 Å, β = 121.79 °
Sr ×2 at 0.0000 0.5000 0.0000; neighbours 6 O at 2.33–2.36 Å
Mg ×2 at 0.0000 0.0000 0.0000; neighbours 6 O at 2.20–2.27 Å
Ni ×2 at 0.5000 0.5000 0.5000; neighbours 6 O at 1.98–2.00 Å
Ni ×2 at 0.0000 0.5000 0.5000; neighbours 6 O at 2.06–2.14 Å
Ni ×4 at 0.2500 0.2500 0.5000; neighbours 6 O at 1.89–1.94 Å
O ×4 at 0.2683 0.5000 0.3248; neighbours 3 Ni at 1.91–1.98 Å, 1 Sr at 2.36 Å
O ×8 at 0.9708 0.2341 0.7036; neighbours 3 Ni at 1.89–2.14 Å, 1 Mg at 2.20 Å, 1 Sr at 2.33 Å
O ×4 at 0.7590 0.5000 0.3072; neighbours 3 Ni at 1.94–2.06 Å, 1 Mg at 2.27 Å
Volume 157.6 Å³ per formula unit, formation energy -1.542 eV/atom

### Gd5CuBi3
Space group P-62m (No. 189), 18 atoms in the conventional cell
Cell: a = 9.270 Å, c = 6.416 Å
Gd ×3 at 0.2581 0.2581 0.5000; neighbours 2 Cu at 2.89 Å, 5 Bi at 3.16–3.42 Å, 10 Gd at 3.84–4.14 Å
Gd ×3 at 0.7405 0.7405 0.0000; neighbours 2 Cu at 2.88 Å, 5 Bi at 3.15–3.41 Å, 10 Gd at 3.83–4.17 Å
Gd ×4 at 0.3333 0.6667 0.2500; neighbours 8 Gd at 3.21–3.84 Å, 6 Bi at 3.29 Å
Cu ×2 at 0.0000 0.0000 0.7529; neighbours 6 Gd at 2.88 Å, 2 Cu at 3.17–3.25 Å
Bi ×3 at 0.3858 0.0000 0.5000; neighbours 9 Gd at 3.16–3.41 Å
Bi ×3 at 0.6148 0.0000 0.0000; neighbours 9 Gd at 3.15–3.42 Å
Volume 238.8 Å³ per formula unit, formation energy -0.844 eV/atom

### H2Si4O9
Space group C2/c (No. 15), 120 atoms in the conventional cell
Cell: a = 10.601 Å, b = 10.598 Å, c = 13.612 Å, β = 105.98 °
Si ×4 at 0.0000 0.9686 0.2500; neighbours 4 O at 1.60–1.62 Å
Si ×4 at 0.5000 0.8798 0.2500; neighbours 4 O at 1.61 Å
Si ×8 at 0.7101 0.6735 0.2657; neighbours 4 O at 1.60 Å
Si ×8 at 0.8446 0.5767 0.0967; neighbours 4 O at 1.60–1.62 Å
Si ×8 at 0.0418 0.7795 0.0787; neighbours 4 O at 1.60–1.62 Å
H ×8 at 0.7532 0.5071 0.9379; neighbours 1 O at 0.96 Å
H ×8 at 0.6071 0.4113 0.9795; neighbours 1 O at 0.97 Å
O ×8 at 0.7316 0.5199 0.0014; neighbours 1 H at 0.96 Å, 1 Si at 1.62 Å
O ×8 at 0.0449 0.8422 0.9725; neighbours 1 H at 0.97 Å, 1 Si at 1.60 Å
O ×8 at 0.9466 0.5320 0.6510; neighbours 2 Si at 1.61 Å
O ×8 at 0.5211 0.6172 0.6596; neighbours 2 Si at 1.60 Å
O ×8 at 0.7741 0.3639 0.6760; neighbours 2 Si at 1.60 Å
O ×8 at 0.6756 0.7979 0.6315; neighbours 2 Si at 1.61–1.62 Å
O ×8 at 0.0786 0.6822 0.4475; neighbours 2 Si at 1.60 Å
O ×8 at 0.6291 0.4448 0.7923; neighbours 2 Si at 1.62 Å
O ×8 at 0.8823 0.7051 0.7676; neighbours 2 Si at 1.61 Å
Volume 183.8 Å³ per formula unit, formation energy -2.734 eV/atom

### SrFe5Bi4O15
Space group P1 (No. 1), 25 atoms in the conventional cell
Cell: a = 5.674 Å, b = 6.841 Å, c = 8.678 Å, α = 75.97 °, β = 72.32 °, γ = 88.15 °
Sr ×1 at 0.4449 0.0795 0.1901; neighbours 12 O at 2.60–3.26 Å
Fe ×1 at 0.0560 0.9916 0.9830; neighbours 6 O at 1.88–2.16 Å
Fe ×1 at 0.6526 0.3863 0.7854; neighbours 6 O at 1.94–2.09 Å
Fe ×1 at 0.2240 0.7614 0.5924; neighbours 5 O at 1.84–2.02 Å
Fe ×1 at 0.8738 0.1901 0.3686; neighbours 6 O at 1.73–2.04 Å
Fe ×1 at 0.4223 0.5726 0.1920; neighbours 6 O at 1.86–2.42 Å
Bi ×1 at 0.9659 0.5073 0.9986; neighbours 5 O at 2.14–2.74 Å
Bi ×1 at 0.5864 0.9000 0.8088; neighbours 7 O at 2.19–2.92 Å
Bi ×1 at 0.1861 0.2324 0.6000; neighbours 6 O at 2.18–2.80 Å
Bi ×1 at 0.7659 0.6454 0.4135; neighbours 5 O at 2.19–2.87 Å
O ×1 at 0.4980 0.6062 0.6620; neighbours 2 Fe at 1.97–2.02 Å, 2 Bi at 2.19–2.76 Å
O ×1 at 0.8963 0.1756 0.8394; neighbours 2 Fe at 1.95–2.04 Å, 2 Bi at 2.18–2.73 Å, 1 Sr at 3.26 Å
O ×1 at 0.2996 0.7905 0.0527; neighbours 2 Fe at 1.93–2.04 Å, 1 Bi at 2.21 Å, 1 Sr at 2.80 Å
O ×1 at 0.0841 0.0089 0.4876; neighbours 2 Fe at 1.98–2.01 Å, 1 Bi at 2.18 Å, 1 Sr at 2.71 Å
O ×1 at 0.7016 0.4342 0.2733; neighbours 2 Fe at 2.04 Å, 2 Bi at 2.20–2.34 Å, 1 Sr at 3.20 Å
O ×1 at 0.6076 0.0363 0.4591; neighbours 1 Fe at 1.73 Å, 1 Sr at 2.71 Å, 3 Bi at 2.80–2.92 Å
O ×1 at 0.9598 0.5834 0.7178; neighbours 2 Fe at 1.84–2.09 Å, 1 Bi at 2.38 Å
O ×1 at 0.4009 0.1676 0.8758; neighbours 2 Fe at 1.94–2.16 Å, 1 Bi at 2.19 Å, 1 Sr at 2.73 Å
O ×1 at 0.1728 0.3695 0.2805; neighbours 2 Fe at 1.86–1.96 Å, 1 Sr at 2.60 Å, 1 Bi at 2.73 Å
O ×1 at 0.7921 0.7855 0.0415; neighbours 2 Fe at 1.95–2.42 Å, 2 Bi at 2.18–2.58 Å, 1 Sr at 3.01 Å
O ×1 at 0.4002 0.7115 0.3721; neighbours 2 Fe at 1.98 Å, 1 Bi at 2.23 Å, 1 Sr at 2.60 Å
O ×1 at 0.8106 0.3311 0.5569; neighbours 2 Fe at 2.03 Å, 2 Bi at 2.26–2.32 Å
O ×1 at 0.2293 0.9143 0.7545; neighbours 2 Fe at 1.95–2.11 Å, 2 Bi at 2.21–2.31 Å
O ×1 at 0.9505 0.1102 0.1659; neighbours 2 Fe at 1.88 Å, 1 Bi at 2.74 Å, 2 Sr at 2.82–2.87 Å
O ×1 at 0.5965 0.4454 0.0025; neighbours 2 Fe at 1.95–2.02 Å, 1 Bi at 2.14 Å, 1 Sr at 2.64 Å
Volume 311.1 Å³ per formula unit, formation energy -1.585 eV/atom

### Li4VO3F2
Space group P1 (No. 1), 20 atoms in the conventional cell
Cell: a = 5.005 Å, b = 5.029 Å, c = 7.538 Å, α = 109.03 °, β = 102.95 °, γ = 99.61 °
Li ×1 at 0.4970 0.8940 0.3100; neighbours 4 O at 1.92–2.26 Å, 2 F at 2.03 Å
Li ×1 at 0.5234 0.4807 0.4969; neighbours 3 F at 1.92–2.28 Å, 3 O at 2.01–2.13 Å
Li ×1 at 0.9981 0.5017 0.9861; neighbours 3 F at 1.96–2.19 Å, 3 O at 1.98–2.04 Å
Li ×1 at 0.5046 0.2806 0.0826; neighbours 4 O at 1.95–2.10 Å, 2 F at 2.14–2.16 Å
Li ×1 at 0.0204 0.2944 0.5991; neighbours 4 O at 1.96–2.15 Å, 2 F at 2.04–2.20 Å
Li ×1 at 0.0140 0.7136 0.4116; neighbours 3 F at 1.96–2.07 Å, 3 O at 2.01–2.12 Å
Li ×1 at 0.4689 0.6885 0.8990; neighbours 3 F at 1.96–2.09 Å, 3 O at 2.02–2.22 Å
Li ×1 at 0.4921 0.1126 0.6971; neighbours 4 O at 2.02–2.13 Å, 2 F at 2.03–2.10 Å
V ×1 at 0.9883 0.9479 0.8037; neighbours 4 O at 1.75–1.95 Å, 2 F at 2.13–2.20 Å
V ×1 at 0.0024 0.1099 0.2176; neighbours 4 O at 1.73–2.05 Å, 2 F at 2.00 Å
O ×1 at 0.2023 0.9037 0.0376; neighbours 2 V at 1.95–1.99 Å, 4 Li at 1.98–2.26 Å
O ×1 at 0.7665 0.8840 0.5700; neighbours 1 V at 1.75 Å, 5 Li at 2.01–2.15 Å
O ×1 at 0.7775 0.2797 0.3298; neighbours 1 V at 1.73 Å, 5 Li at 2.05–2.14 Å
O ×1 at 0.2372 0.2872 0.8486; neighbours 1 V at 1.82 Å, 5 Li at 1.96–2.02 Å
O ×1 at 0.2485 0.0928 0.4297; neighbours 1 V at 1.82 Å, 5 Li at 1.92–2.07 Å
O ×1 at 0.7677 0.1061 0.9558; neighbours 2 V at 1.85–2.05 Å, 4 Li at 1.95–2.22 Å
F ×1 at 0.7413 0.5087 0.7502; neighbours 5 Li at 1.92–2.20 Å, 1 V at 2.20 Å
F ×1 at 0.7517 0.7141 0.1573; neighbours 1 V at 2.02 Å, 5 Li at 2.03–2.14 Å
F ×1 at 0.2413 0.7084 0.6585; neighbours 5 Li at 1.96–2.28 Å, 1 V at 2.13 Å
F ×1 at 0.2571 0.4913 0.2587; neighbours 5 Li at 2.00–2.19 Å, 1 V at 2.00 Å
Volume 84.4 Å³ per formula unit, formation energy -2.693 eV/atom

### LiAgClO4
Space group F-43m (No. 216), 28 atoms in the conventional cell
Cell: a = 7.805 Å
Li ×4 at 0.0000 0.0000 0.0000; neighbours 4 O at 1.95 Å
Ag ×4 at 0.7500 0.7500 0.7500
Cl ×4 at 0.7500 0.2500 0.7500; neighbours 4 O at 1.43 Å
O ×16 at 0.1440 0.1440 0.1440; neighbours 1 Cl at 1.43 Å, 1 Li at 1.95 Å
Volume 118.9 Å³ per formula unit, formation energy -0.122 eV/atom

### Li4ZnP2S8
Space group P2_1 (No. 4), 30 atoms in the conventional cell
Cell: a = 5.660 Å, b = 9.345 Å, c = 11.314 Å, β = 90.07 °
Li ×2 at 0.2487 0.7500 0.8846; neighbours 4 S at 2.51–2.65 Å
Li ×2 at 0.7532 0.0077 0.8697; neighbours 4 S at 2.33–2.38 Å
Li ×2 at 0.2494 0.9986 0.1240; neighbours 4 S at 2.34–2.38 Å
Li ×2 at 0.2573 0.0027 0.6268; neighbours 4 S at 2.37–2.43 Å
Zn ×2 at 0.7511 0.9909 0.3771; neighbours 4 S at 2.32–2.38 Å
P ×2 at 0.7398 0.7529 0.1250; neighbours 4 S at 2.01–2.06 Å
P ×2 at 0.7612 0.7462 0.6247; neighbours 4 S at 2.03–2.07 Å
S ×2 at 0.5392 0.8585 0.5165; neighbours 1 P at 2.04 Å, 1 Zn at 2.34 Å, 1 Li at 2.43 Å
S ×2 at 0.5391 0.8776 0.0149; neighbours 1 P at 2.05 Å, 3 Li at 2.34–2.51 Å
S ×2 at 0.0384 0.3716 0.7689; neighbours 1 P at 2.06 Å, 1 Zn at 2.32 Å, 1 Li at 2.35 Å
S ×2 at 0.0323 0.3644 0.2662; neighbours 1 P at 2.03 Å, 3 Li at 2.37–2.56 Å
S ×2 at 0.9585 0.6321 0.0209; neighbours 1 P at 2.05 Å, 3 Li at 2.35–2.51 Å
S ×2 at 0.9738 0.6291 0.5164; neighbours 1 P at 2.04 Å, 1 Zn at 2.35 Å, 1 Li at 2.39 Å
S ×2 at 0.4658 0.1270 0.2705; neighbours 1 P at 2.07 Å, 1 Zn at 2.38 Å, 2 Li at 2.38–2.65 Å
S ×2 at 0.4710 0.1408 0.7668; neighbours 1 P at 2.01 Å, 2 Li at 2.33–2.37 Å
Volume 299.2 Å³ per formula unit, formation energy -0.958 eV/atom

### Na3Li3N2
Space group Pm (No. 6), 8 atoms in the conventional cell
Cell: a = 3.664 Å, b = 3.662 Å, c = 9.117 Å, β = 90.37 °
Na ×1 at 0.4403 0.0000 0.1979; neighbours 5 N at 2.67–2.87 Å
Na ×1 at 0.9349 0.5000 0.8213; neighbours 5 N at 2.65–2.78 Å
Na ×1 at 0.4326 0.0000 0.6216; neighbours 1 N at 2.38 Å
Li ×1 at 0.9414 0.5000 0.3300; neighbours 1 N at 1.86 Å
Li ×1 at 0.4378 0.5000 0.0101; neighbours 4 N at 2.12–2.17 Å
Li ×1 at 0.9377 0.0000 0.0101; neighbours 4 N at 2.11–2.17 Å
N ×1 at 0.4357 0.0000 0.8829; neighbours 4 Li at 2.17 Å, 6 Na at 2.38–2.87 Å
N ×1 at 0.9397 0.5000 0.1261; neighbours 5 Li at 1.86–2.12 Å, 5 Na at 2.67–2.78 Å
Volume 122.3 Å³ per formula unit, formation energy 0.073 eV/atom